# Polymorphs of CaTi4S8 (computed, ±2 kcal/mol)

a) C2/m, 272.8 Å³ per formula unit, relative energy 1.4 kcal/mol; a = 11.808 Å, b = 6.823 Å, c = 8.919 Å, β = 130.6 °
   Ca (0.000, 0.500, 0.000): 6 S at 2.78 Å
   Ti (0.000, 0.758, 0.500): 6 S at 2.41–2.45 Å
   Ti (0.243, 0.000, 0.491): 6 S at 2.40–2.48 Å
   S (0.729, 0.250, 0.287): 3 Ti at 2.43–2.47 Å, 1 Ca at 2.79 Å
   S (0.482, 0.000, 0.295): 3 Ti at 2.45–2.48 Å, 1 Ca at 2.78 Å
   S (0.476, 0.500, 0.283): 3 Ti at 2.40 Å

b) R-3m, 268.6 Å³ per formula unit, relative energy 0.0 kcal/mol; a = 6.830 Å, c = 19.947 Å
   Ca (0.000, 0.000, 0.500): 6 S at 2.75 Å
   Ti (0.833, 0.667, 0.667): 6 S at 2.43–2.45 Å
   Ti (0.333, 0.667, 0.667): 6 S at 2.42 Å
   S (0.831, 0.662, 0.405): 3 Ti at 2.42–2.45 Å, 1 Ca at 2.75 Å
   S (0.333, 0.667, 0.404): 3 Ti at 2.43 Å

c) R-3m, 255.1 Å³ per formula unit, relative energy 15.7 kcal/mol; a = 7.196 Å, c = 17.065 Å
   Ca (0.333, 0.667, 0.667): 6 S at 2.64 Å
   Ti (0.667, 0.333, 0.833): 6 S at 2.40 Å
   Ti (0.833, 0.667, 0.667): 6 S at 2.47 Å
   S (0.979, 0.489, 0.751): 3 Ti at 2.40–2.48 Å, 1 Ca at 2.64 Å
   S (0.667, 0.333, 0.589): 3 Ti at 2.47 Å

* * *

# Polymorphs of CaTiF5 (±7 meV/atom)

1) P2_1/c, 101.6 Å³ per formula unit, relative energy 15 meV/atom
   Ca: 7 F at 2.19–2.43 Å
   Ti: 6 F at 1.89–2.01 Å
   F: 1 Ti at 2.01 Å, 2 Ca at 2.30–2.41 Å
   F: 1 Ti at 1.96 Å, 2 Ca at 2.31–2.43 Å
   F: 1 Ti at 1.89 Å, 1 Ca at 2.23 Å
   F: 1 Ti at 1.93 Å, 1 Ca at 2.19 Å
   F: 2 Ti at 2.01 Å, 1 Ca at 2.42 Å
2) C2/c, 103.4 Å³ per formula unit, relative energy 0 meV/atom
   Ca: 7 F at 2.23–2.43 Å
   Ti: 6 F at 1.89–2.01 Å
   F: 1 Ti at 1.89 Å, 1 Ca at 2.23 Å
   F: 2 Ti at 2.01 Å, 1 Ca at 2.40 Å
   F: 1 Ti at 2.00 Å, 2 Ca at 2.28–2.43 Å